# Mixtures of solids and their lowest-energy products at 0 K (computed, machine-learned potential)

Sc2Te3 + 6 Li = 2 Sc + 3 Li2Te
Formation energies (kJ/mol): Sc2Te3 -690.5; Li 0.0; Sc 0.0; Li2Te -347.7.
ΔE = 2×(0.0) + 3×(-347.7) − 1×(-690.5) − 6×(0.0) ≈ -353 ± 40 kJ/mol

Rb2Te + BeTe: no products of lower energy found

---

# Reactions of solids, 0 K

2 Sc2Te3 + 3 HfBr4 -> 4 ScBr3 + 3 HfTe2   -47 ± 17 kcal/mol
K2S + 2 AgCl -> 2 KCl + Ag2S   -68 ± 4 kcal/mol

---

# Mixtures of solids and their lowest-energy products at 0 K

Sc2Te3 + 2 Hf -> Hf2Te + 2 ScTe   -0.04 ± 0.3 eV
BiCl3 + HoCl3: no products of lower energy found
3 HgSe + 2 Cr -> 3 Hg + Cr2Se3   -1.96 ± 0.3 eV

---

Sc2Te3 + SrTe -> SrSc2Te4   −7 ± 20 kJ/mol
BeO + TiO2: no products of lower energy found
BeSe + Sn: no products of lower energy found
MnI2 + PbI2: no products of lower energy found
SnBr4 + NdBr3: no products of lower energy found
CoF3 + BiF3: no products of lower energy found
Ga2O3 + Ir: no products of lower energy found
3 Rb2O + 2 Sm -> 6 Rb + Sm2O3   −846 ± 20 kJ/mol